Mixtures of solids and their lowest-energy products at 0 K (calculated, machine-learned potential)

2 PtCl2 + 2 CsCl = Pt + Cs2PtCl6
Formation energies (eV): PtCl2 -1.373; CsCl -4.601; Pt 0.000; Cs2PtCl6 -13.516.
ΔE = 1×(0.000) + 1×(-13.516) − 2×(-1.373) − 2×(-4.601) ≈ -1.57 ± 0.2 eV

MoF6 + IrF3: no products of lower energy found

Ho2Se3 + CdSe = CdHo2Se4
Formation energies (eV): Ho2Se3 -10.757; CdSe -1.506; CdHo2Se4 -12.292.
ΔE = 1×(-12.292) − 1×(-10.757) − 1×(-1.506) ≈ -0.03 ± 0.2 eV

---

3 RuO2 + 4 Cr -> 3 Ru + 2 Cr2O3   -13.85 ± 0.3 eV
Sc2O3 + EuO: no products of lower energy found
XeF6 + 2 Bi -> Xe + 2 BiF3   -15.48 ± 0.18 eV
LiF + Mn: no products of lower energy found
Li2O + Nb2O5 -> 2 LiNbO3   -1.73 ± 0.17 eV
TiF4 + SiF4: no products of lower energy found
SmBr3 + TaBr5: no products of lower energy found
LuI3 + Pt: no products of lower energy found

---

KI + Tb: no products of lower energy found
11 GeSe + 5 NiSe = Ni5Ge3 + 8 GeSe2   -120 ± 90 kJ/mol

---

YI3 + CoI2: no products of lower energy found

FeBr3 + AgBr: no products of lower energy found

CsI + Tc: no products of lower energy found

5 Ag2S + 5 Hg → 2 Ag3Hg + HgS + 2 Ag2HgS2
Formation energies (kcal/mol): Ag2S -7; Hg 0; Ag3Hg -4; HgS -12; Ag2HgS2 -19.
ΔE = 2×(-4) + 1×(-12) + 2×(-19) − 5×(-7) − 5×(0) = -23 ± 16 kcal/mol

---

CrCl3 + ReCl4: no products of lower energy found

PrCl3 + PtCl2: no products of lower energy found

---

12 Tl2S + 8 Cr → 23 Tl + Cr3S4 + TlCr5S8   -795 ± 130 kJ/mol
WO2 + Yb2O3: no products of lower energy found
P3N5 + TmN: no products of lower energy found
Tb2O3 + 9 Mg → 3 MgO + 2 Mg3Tb   -19 ± 30 kJ/mol
IrI3 + Sc → Ir + ScI3   -432 ± 10 kJ/mol
GeF2 + Pb → Ge + PbF2   -46 ± 8 kJ/mol